## Relaxed crystal structures (computed, ±0.05 eV/atom)

Fe2H2Se3O10
Space group P2_1/c (No. 14), 68 atoms in the conventional cell
Cell: a = 7.888 Å, b = 9.898 Å, c = 12.544 Å, β = 117.22 °
Fe ×4; neighbours 6 O at 1.95–2.10 Å
Fe ×4; neighbours 6 O at 1.94–2.12 Å
H ×4; neighbours 1 O at 0.97 Å
H ×4; neighbours 1 O at 0.98 Å
Se ×4; neighbours 3 O at 1.68–1.75 Å
Se ×4; neighbours 3 O at 1.68–1.71 Å
Se ×4; neighbours 3 O at 1.68–1.73 Å
O ×4; neighbours 1 Se at 1.68 Å, 1 Fe at 1.95 Å
O ×4; neighbours 1 Se at 1.69 Å, 1 Fe at 1.94 Å
O ×4; neighbours 1 Se at 1.71 Å, 1 Fe at 1.95 Å
O ×4; neighbours 1 Se at 1.68 Å, 1 Fe at 1.95 Å
O ×4; neighbours 1 Se at 1.68 Å, 1 Fe at 1.97 Å
O ×4; neighbours 2 H at 0.97 Å, 1 Fe at 2.12 Å
O ×4; neighbours 1 Se at 1.70 Å, 1 Fe at 1.99 Å
O ×4; neighbours 1 Se at 1.75 Å, 2 Fe at 2.03–2.10 Å
O ×4; neighbours 1 Se at 1.73 Å, 2 Fe at 2.06 Å
O ×4; neighbours 1 Se at 1.70 Å, 1 Fe at 1.96 Å
Volume 217.7 Å³ per formula unit, formation energy -1.184 eV/atom

---

Rb2CrF5
Space group Pnma (No. 62), 32 atoms in the conventional cell
Cell: a = 7.438 Å, b = 5.703 Å, c = 11.914 Å
Rb ×4; neighbours 10 F at 2.79–3.05 Å
Rb ×4; neighbours 11 F at 2.86–3.31 Å
Cr ×4; neighbours 6 F at 1.87–1.98 Å
F ×8; neighbours 1 Cr at 1.87 Å, 4 Rb at 2.84–2.96 Å
F ×4; neighbours 1 Cr at 1.91 Å, 5 Rb at 2.79–3.31 Å
F ×4; neighbours 2 Cr at 1.98 Å, 4 Rb at 3.05–3.15 Å
F ×4; neighbours 1 Cr at 1.87 Å, 4 Rb at 2.86–3.00 Å
Volume 126.4 Å³ per formula unit, formation energy -3.100 eV/atom